## Relaxed crystal structure (computed, machine-learned potential, ±0.7 kcal/mol per atom)

### Na4ScSnSi2PO12
Space group Cc (No. 9), 84 atoms in the conventional cell
Cell: a = 15.373 Å, b = 9.030 Å, c = 8.929 Å, β = 124.44 °
Na ×4 at 0.1784 0.9262 0.6141; neighbours 7 O at 2.43–2.87 Å
Na ×4 at 0.0220 0.3815 0.2369; neighbours 6 O at 2.38–2.80 Å
Na ×4 at 0.3164 0.4443 0.8895; neighbours 7 O at 2.43–2.92 Å
Na ×4 at 0.2584 0.2475 0.5107; neighbours 6 O at 2.39–2.51 Å
Sc ×4 at 0.3929 0.2542 0.3486; neighbours 6 O at 1.99–2.20 Å
Si ×4 at 0.0001 0.0470 0.2558; neighbours 4 O at 1.60–1.64 Å
Si ×4 at 0.1463 0.5970 0.5411; neighbours 4 O at 1.60–1.64 Å
Sn ×4 at 0.1051 0.2511 0.6517; neighbours 6 O at 1.99–2.13 Å
P ×4 at 0.3477 0.1041 0.9564; neighbours 4 O at 1.51–1.55 Å
O ×4 at 0.3298 0.1417 0.1021; neighbours 1 P at 1.51 Å, 1 Sc at 2.10 Å, 1 Na at 2.47 Å
O ×4 at 0.4238 0.4487 0.2839; neighbours 1 Si at 1.60 Å, 1 Sc at 1.99 Å, 2 Na at 2.51–2.92 Å
O ×4 at 0.5335 0.1553 0.4848; neighbours 1 Si at 1.60 Å, 1 Sc at 1.99 Å, 1 Na at 2.38 Å
O ×4 at 0.1585 0.3751 0.8722; neighbours 1 Si at 1.64 Å, 1 Sn at 1.99 Å, 2 Na at 2.43–2.80 Å
O ×4 at 0.0772 0.0592 0.7290; neighbours 1 Si at 1.64 Å, 1 Sn at 2.00 Å, 2 Na at 2.59–2.87 Å
O ×4 at 0.9542 0.3341 0.5045; neighbours 1 P at 1.54 Å, 1 Sn at 2.05 Å
O ×4 at 0.2350 0.3235 0.2296; neighbours 1 Si at 1.62 Å, 1 Sc at 2.12 Å, 3 Na at 2.42–2.45 Å
O ×4 at 0.4255 0.3429 0.5887; neighbours 1 Si at 1.61 Å, 1 Sc at 2.07 Å, 3 Na at 2.41–2.51 Å
O ×4 at 0.3407 0.0632 0.4309; neighbours 1 P at 1.52 Å, 1 Sc at 2.20 Å, 3 Na at 2.43–2.62 Å
O ×4 at 0.2638 0.1794 0.7740; neighbours 1 P at 1.55 Å, 1 Sn at 2.13 Å, 3 Na at 2.39–2.62 Å
O ×4 at 0.0853 0.1460 0.4338; neighbours 1 Si at 1.64 Å, 1 Sn at 2.03 Å, 3 Na at 2.44–2.57 Å
O ×4 at 0.1554 0.4162 0.5619; neighbours 1 Si at 1.64 Å, 1 Sn at 2.04 Å, 3 Na at 2.42–2.56 Å
Volume 255.6 Å³ per formula unit, formation energy -1342 kcal/mol